# Relaxed crystal structures (computed, ±1.2 kcal/mol per atom)

### Mg5Cd
Space group Cm (No. 8), 12 atoms in the conventional cell
Cell: a = 11.596 Å, b = 3.178 Å, c = 7.443 Å, β = 105.50 °
Mg ×2 at 0.4980 0.5000 0.0049; neighbours 2 Cd at 3.10 Å, 10 Mg at 3.12–3.22 Å
Mg ×2 at 0.1717 0.5000 0.3328; neighbours 9 Mg at 3.08–3.18 Å, 3 Cd at 3.11–3.17 Å
Mg ×2 at 0.0520 0.0000 0.6027; neighbours 2 Cd at 3.07 Å, 10 Mg at 3.14–3.22 Å
Mg ×2 at 0.3327 0.0000 0.6674; neighbours 11 Mg at 3.12–3.18 Å, 1 Cd at 3.14 Å
Mg ×2 at 0.2218 0.5000 0.9465; neighbours 10 Mg at 3.08–3.20 Å, 2 Cd at 3.15 Å
Cd ×2 at 0.3907 0.0000 0.2791; neighbours 10 Mg at 3.07–3.17 Å, 2 Cd at 3.18 Å
Volume 132.2 Å³ per formula unit, formation energy -3 kcal/mol

### MgCd
Space group Cm (No. 8), 12 atoms in the conventional cell
Cell: a = 11.219 Å, b = 3.166 Å, c = 7.407 Å, β = 106.36 °
Mg ×2 at 0.4883 0.5000 0.9935; neighbours 6 Cd at 2.99–3.08 Å, 6 Mg at 3.17–3.19 Å
Mg ×2 at 0.1181 0.5000 0.7264; neighbours 7 Cd at 3.02–3.12 Å, 5 Mg at 3.10–3.19 Å
Mg ×2 at 0.1700 0.5000 0.3362; neighbours 7 Cd at 3.03–3.07 Å, 5 Mg at 3.10–3.19 Å
Cd ×2 at 0.3380 0.0000 0.6654; neighbours 7 Mg at 2.99–3.07 Å, 5 Cd at 3.14–3.23 Å
Cd ×2 at 0.4505 0.5000 0.3857; neighbours 6 Mg at 3.03–3.12 Å, 6 Cd at 3.12–3.17 Å
Cd ×2 at 0.2687 0.0000 0.0595; neighbours 7 Mg at 3.02–3.08 Å, 5 Cd at 3.12–3.23 Å
Volume 42.1 Å³ per formula unit, formation energy -3 kcal/mol

---

# Relaxed crystal structure (±0.05 eV/atom)

MgCd2
Space group Cmcm (No. 63), 12 atoms in the conventional cell
Cell: a = 3.176 Å, b = 15.641 Å, c = 4.997 Å
Mg ×4; neighbours 10 Cd at 3.02–3.08 Å, 2 Mg at 3.18 Å
Cd ×4; neighbours 6 Mg at 3.02–3.08 Å, 6 Cd at 3.03–3.18 Å
Cd ×4; neighbours 8 Cd at 3.05–3.18 Å, 4 Mg at 3.05–3.08 Å
Volume 62.1 Å³ per formula unit, formation energy -0.060 eV/atom